Relaxed crystal structures (computed, machine-learned potential, ±0.03 eV/atom)

### Ag2MgGe2O6
Space group P2/m (No. 10), 11 atoms in the conventional cell
Cell: a = 5.763 Å, b = 2.848 Å, c = 7.348 Å, β = 101.19 °
Mg ×1 at 0.0000 0.0000 0.5000; neighbours 4 O at 2.06 Å
Ag ×2 at 0.9234 0.5000 0.8143; neighbours 5 O at 2.13–2.46 Å, 1 Ag at 2.70 Å
Ge ×1 at 0.5000 0.0000 0.0000; neighbours 6 O at 1.87–2.01 Å, 2 Ge at 2.85 Å
Ge ×1 at 0.5000 0.0000 0.5000; neighbours 6 O at 1.82–2.00 Å, 2 Ge at 2.85 Å
O ×2 at 0.7070 0.5000 0.0723; neighbours 2 Ge at 1.87 Å, 2 Ag at 2.13–2.46 Å
O ×2 at 0.7392 0.5000 0.4860; neighbours 2 Ge at 2.00 Å, 2 Mg at 2.06 Å, 1 Ag at 2.44 Å
O ×2 at 0.5960 0.0000 0.7508; neighbours 2 Ge at 1.82–2.01 Å, 2 Ag at 2.34 Å
Volume 118.3 Å³ per formula unit, formation energy -1.397 eV/atom

### Ag4MgGe2O8
Space group P1 (No. 1), 15 atoms in the conventional cell
Cell: a = 5.972 Å, b = 6.254 Å, c = 6.736 Å, α = 62.47 °, β = 78.26 °, γ = 63.71 °
Mg ×1 at 0.2529 0.2406 0.0199; neighbours 4 O at 1.94–2.00 Å
Ag ×1 at 0.4586 0.6943 0.2845; neighbours 5 O at 2.28–2.65 Å
Ag ×1 at 0.0177 0.5303 0.2807; neighbours 4 O at 2.28–2.55 Å
Ag ×1 at 0.6498 0.1355 0.7311; neighbours 4 O at 2.11–2.22 Å
Ag ×1 at 0.8532 0.6327 0.7306; neighbours 4 O at 2.11–2.21 Å
Ge ×1 at 0.2513 0.8852 0.7293; neighbours 4 O at 1.75–1.78 Å
Ge ×1 at 0.7523 0.1262 0.2481; neighbours 4 O at 1.74 Å
O ×1 at 0.5112 0.7357 0.5912; neighbours 1 Ge at 1.75 Å, 2 Ag at 2.13–2.29 Å
O ×1 at 0.1427 0.6305 0.8922; neighbours 1 Ge at 1.78 Å, 1 Mg at 2.00 Å, 2 Ag at 2.21–2.43 Å
O ×1 at 0.9908 0.1721 0.5915; neighbours 1 Ge at 1.75 Å, 2 Ag at 2.13–2.30 Å
O ×1 at 0.3599 0.9757 0.8941; neighbours 1 Ge at 1.78 Å, 1 Mg at 2.00 Å, 2 Ag at 2.22–2.41 Å
O ×1 at 0.6090 0.0845 0.0752; neighbours 1 Ge at 1.74 Å, 1 Mg at 1.94 Å, 2 Ag at 2.17–2.64 Å
O ×1 at 0.9845 0.8221 0.4092; neighbours 1 Ge at 1.76 Å, 3 Ag at 2.11–2.65 Å
O ×1 at 0.8967 0.3397 0.0766; neighbours 1 Ge at 1.75 Å, 1 Mg at 1.94 Å, 2 Ag at 2.18–2.55 Å
O ×1 at 0.5197 0.2658 0.4101; neighbours 1 Ge at 1.75 Å, 2 Ag at 2.11–2.28 Å
Volume 200.0 Å³ per formula unit, formation energy -1.105 eV/atom